Mixtures of solids and their lowest-energy products at 0 K (calculated, from a machine-learned potential)

3 AlBr3 + SmBr3 -> SmAl3Br12   -0.21 ± 0.12 eV
HfO2 + Tm2O3: no products of lower energy found
Ga2Te3 + Ag2Te -> 2 AgGaTe2   -0.34 ± 0.2 eV

---

AlBr3 + SbBr3: no products of lower energy found

IrSe2 + 2 Ba = Ir + 2 BaSe
Formation energies (eV): IrSe2 -1.16; Ba 0.00; Ir 0.00; BaSe -4.79.
ΔE = 1×(0.00) + 2×(-4.79) − 1×(-1.16) − 2×(0.00) = -8.42 ± 0.19 eV

HoI3 + TlI: no products of lower energy found

2 XeF2 + RuF3 = Xe + XeRuF7
Formation energies (eV): XeF2 -1.571; RuF3 -6.595; Xe 0.000; XeRuF7 -11.258.
ΔE = 1×(0.000) + 1×(-11.258) − 2×(-1.571) − 1×(-6.595) ≈ -1.52 ± 0.2 eV

Er2O3 + Bi: no products of lower energy found

PBr3 + In = P + InBr3
Formation energies (eV): PBr3 -1.64; In 0.00; P 0.00; InBr3 -3.95.
ΔE = 1×(0.00) + 1×(-3.95) − 1×(-1.64) − 1×(0.00) = -2.31 ± 0.1 eV

Dy2Te3 + HfTe2: no products of lower energy found

TaCl5 + Cu: no products of lower energy found

DyI3 + Fe: no products of lower energy found

IrCl3 + GdCl3: no products of lower energy found

---

Median bond lengths in relaxed crystals

bond,neighbours,"average length, median (Å)","average length, middle 80% (Å)",crystals,example
Al–Br,6,2.48,2.47–2.50,25,Rb2HgAlBr6
Ga–Br,6,2.51,2.50–2.58,27,Cs3GaBr6
In–Br,6,2.67,2.64–3.29,62,K2TlInBr6
Tl–Br,6,2.83,2.69–3.26,66,Cs2RbTlBr6

---

Reactions of solids, 0 K

AlBr3 + LuI3 -> AlI3 + LuBr3
Formation energies (eV): AlBr3 -5.15; LuI3 -5.78; AlI3 -3.14; LuBr3 -7.96.
ΔE = 1×(-3.14) + 1×(-7.96) − 1×(-5.15) − 1×(-5.78) = -0.17 ± 0.06 eV

3 RbF + NdBr3 -> 3 RbBr + NdF3
Formation energies (eV): RbF -5.779; NdBr3 -8.723; RbBr -4.027; NdF3 -17.610.
ΔE = 3×(-4.027) + 1×(-17.610) − 3×(-5.779) − 1×(-8.723) ≈ -3.63 ± 0.07 eV

3 CaI2 + Al2S3 -> 3 CaS + 2 AlI3
Formation energies (eV): CaI2 -5.569; Al2S3 -6.615; CaS -4.925; AlI3 -3.139.
ΔE = 3×(-4.925) + 2×(-3.139) − 3×(-5.569) − 1×(-6.615) ≈ 2.27 ± 0.3 eV

---

Numbers of Br neighbours of Al, 63 sites with Br alone

neighbours,share
4,59%
6,40%
other,2%

---

Numbers of Br neighbours of As, 32 sites with Br alone

neighbours  share
6           88%
4           9%
3           3%

---

Mixtures of solids and their lowest-energy products at 0 K

2 AsBr3 + 9 Pd → 2 Pd3As + 3 PdBr2
Formation energies (eV): AsBr3 -1.93; Pd 0.00; Pd3As -1.69; PdBr2 -1.16.
ΔE = 2×(-1.69) + 3×(-1.16) − 2×(-1.93) − 9×(0.00) = -3.00 ± 0.3 eV

2 Gd2Te3 + 15 Pt → 4 GdPt3 + 3 PtTe2
Formation energies (eV): Gd2Te3 -8.19; Pt 0.00; GdPt3 -3.76; PtTe2 -1.18.
ΔE = 4×(-3.76) + 3×(-1.18) − 2×(-8.19) − 15×(0.00) = -2.20 ± 1 eV

5 RuCl3 + 3 Ta → 5 Ru + 3 TaCl5
Formation energies (eV): RuCl3 -2.663; Ta 0.000; Ru 0.000; TaCl5 -9.047.
ΔE = 5×(0.000) + 3×(-9.047) − 5×(-2.663) − 3×(0.000) ≈ -13.83 ± 0.5 eV

NiCl2 + HCl: no products of lower energy found

Al2Se3 + 2 U → 2 Al + U2Se3
Formation energies (eV): Al2Se3 -5.27; U 0.00; Al 0.00; U2Se3 -8.34.
ΔE = 2×(0.00) + 1×(-8.34) − 1×(-5.27) − 2×(0.00) = -3.07 ± 0.3 eV

3 Nd2Se3 + 9 GeSe → 4 Ge + 2 GeSe2 + Nd6Ge3Se14
Formation energies (eV): Nd2Se3 -11.027; GeSe -0.485; Ge 0.000; GeSe2 -0.971; Nd6Ge3Se14 -36.024.
ΔE = 4×(0.000) + 2×(-0.971) + 1×(-36.024) − 3×(-11.027) − 9×(-0.485) ≈ -0.52 ± 1.3 eV

PdS + BaS: no products of lower energy found

TmCl3 + NiCl2: no products of lower energy found

---

Median bond lengths in relaxed crystals

| bond | neighbours | average length, median (Å) | average length, middle 80% (Å) | crystals | example |
| --- | --- | --- | --- | --- | --- |
| As(III)–Br | 6 | 2.61 | 2.60–2.62 | 17 | CsRb2AsBr6 |
| Sb(III)–Br | 6 | 2.76 | 2.75–2.78 | 18 | Rb3SbBr6 |
| Bi(III)–Br | 6 | 2.81 | 2.80–2.86 | 21 | Ag3BiBr6 |

---

Relaxed crystal structures (±0.03 eV per atom)

### AsSe3Br3F6
Space group P1 (No. 1), 39 atoms in the conventional cell
Cell: a = 7.925 Å, b = 9.982 Å, c = 11.148 Å, α = 79.43 °, β = 88.23 °, γ = 76.69 °
As ×1 at 0.4931 0.0036 0.0093; neighbours 6 F at 1.71–1.74 Å
As ×1 at 0.3093 0.5749 0.6830; neighbours 6 F at 1.72–1.75 Å
As ×1 at 0.6980 0.4203 0.3056; neighbours 6 F at 1.71–1.74 Å
Se ×1 at 0.1993 0.6392 0.3113; neighbours 2 Se at 2.20–2.56 Å
Se ×1 at 0.8003 0.3604 0.6865; neighbours 2 Se at 2.21–2.55 Å
Se ×1 at 0.2639 0.6800 0.0827; neighbours 2 Br at 2.26–2.28 Å, 1 Se at 2.56 Å
Se ×1 at 0.7278 0.3276 0.9132; neighbours 2 Br at 2.26 Å, 1 Se at 2.55 Å
Se ×1 at 0.5347 0.9124 0.6767; neighbours 1 Se at 2.20 Å, 1 Br at 2.32 Å
Se ×1 at 0.4839 0.1008 0.3551; neighbours 2 Br at 2.26–2.29 Å, 1 Se at 2.58 Å
Se ×1 at 0.9222 0.7403 0.3209; neighbours 1 Se at 2.20 Å, 1 Br at 2.34 Å
Se ×1 at 0.0778 0.2558 0.6817; neighbours 1 Se at 2.21 Å, 1 Br at 2.33 Å
Se ×1 at 0.5458 0.1218 0.5762; neighbours 2 Se at 2.20–2.58 Å
Br ×1 at 0.8128 0.7774 0.6630; neighbours 1 Se at 2.32 Å
Br ×1 at 0.1980 0.2159 0.3400; neighbours 1 Se at 2.29 Å
Br ×1 at 0.9987 0.8035 0.0116; neighbours 1 Se at 2.26 Å
Br ×1 at 0.9911 0.2043 0.9892; neighbours 1 Se at 2.26 Å
Br ×1 at 0.9175 0.9706 0.3406; neighbours 1 Se at 2.34 Å
Br ×1 at 0.0776 0.0250 0.6690; neighbours 1 Se at 2.33 Å
Br ×1 at 0.2654 0.4603 0.0517; neighbours 1 Se at 2.28 Å
Br ×1 at 0.7261 0.5481 0.9422; neighbours 1 Se at 2.28 Å
Br ×1 at 0.4593 0.8756 0.3958; neighbours 1 Se at 2.26 Å
F ×1 at 0.4965 0.6173 0.6228; neighbours 1 As at 1.72 Å
F ×1 at 0.5160 0.3676 0.3699; neighbours 1 As at 1.74 Å
F ×1 at 0.4350 0.4295 0.7775; neighbours 1 As at 1.75 Å
F ×1 at 0.5628 0.5653 0.2191; neighbours 1 As at 1.74 Å
F ×1 at 0.6499 0.0636 0.9167; neighbours 1 As at 1.73 Å
F ×1 at 0.3360 0.9431 0.1016; neighbours 1 As at 1.74 Å
F ×1 at 0.5659 0.8400 0.9717; neighbours 1 As at 1.73 Å
F ×1 at 0.4208 0.1664 0.0487; neighbours 1 As at 1.73 Å
F ×1 at 0.3074 0.4733 0.5739; neighbours 1 As at 1.72 Å
F ×1 at 0.7012 0.5153 0.4187; neighbours 1 As at 1.71 Å
F ×1 at 0.1249 0.5286 0.7455; neighbours 1 As at 1.72 Å
F ×1 at 0.8774 0.4720 0.2405; neighbours 1 As at 1.72 Å
F ×1 at 0.3126 0.6746 0.7934; neighbours 1 As at 1.72 Å
F ×1 at 0.6901 0.3244 0.1933; neighbours 1 As at 1.72 Å
F ×1 at 0.3491 0.0517 0.8890; neighbours 1 As at 1.71 Å
F ×1 at 0.6367 0.9565 0.1302; neighbours 1 As at 1.72 Å
F ×1 at 0.1869 0.7177 0.5884; neighbours 1 As at 1.72 Å
F ×1 at 0.8280 0.2753 0.3936; neighbours 1 As at 1.72 Å
Volume 281.2 Å³ per formula unit, formation energy -16.85 eV per formula unit

### Hg2As3Br
Space group C2/c (No. 15), 24 atoms in the conventional cell
Cell: a = 8.052 Å, b = 9.261 Å, c = 8.105 Å, β = 99.63 °
Hg ×8 at 0.7233 0.8672 0.1569; neighbours 3 As at 2.53–3.01 Å, 2 Br at 3.09–3.24 Å
As ×8 at 0.8689 0.9396 0.5137; neighbours 2 As at 2.43 Å, 2 Hg at 2.53–3.01 Å
As ×4 at 0.5000 0.7059 0.2500; neighbours 2 As at 2.43 Å, 2 Hg at 2.55 Å
Br ×4 at 0.5000 0.1366 0.2500; neighbours 4 Hg at 3.09–3.24 Å
Volume 149.0 Å³ per formula unit, formation energy -1.17 eV per formula unit

### Hg3AsBrO4
Space group P2_13 (No. 198), 36 atoms in the conventional cell
Cell: a = 8.423 Å
Hg ×12 at 0.8971 0.8573 0.5568; neighbours 3 O at 2.22–2.63 Å, 1 Br at 2.93 Å
As ×4 at 0.5176 0.0176 0.4824; neighbours 4 O at 1.67–1.71 Å
Br ×4 at 0.2594 0.7594 0.7406; neighbours 3 Hg at 2.93 Å
O ×12 at 0.6039 0.3966 0.1255; neighbours 1 As at 1.71 Å, 2 Hg at 2.22–2.34 Å
O ×4 at 0.6323 0.1323 0.3677; neighbours 1 As at 1.67 Å, 3 Hg at 2.63 Å
Volume 149.4 Å³ per formula unit, formation energy -8.15 eV per formula unit

### Hg3As8S8Br6
Space group P2_1/c (No. 14), 50 atoms in the conventional cell
Cell: a = 9.203 Å, b = 11.537 Å, c = 13.208 Å, β = 105.15 °
Hg ×4 at 0.2581 0.7882 0.1915; neighbours 3 Br at 2.44–3.35 Å, 2 S at 3.05–3.09 Å
Hg ×2 at 0.5000 0.5000 0.0000; neighbours 2 Br at 2.48 Å, 4 S at 3.06–3.07 Å
As ×4 at 0.8615 0.9214 0.0760; neighbours 2 S at 2.25 Å, 1 As at 2.55 Å
As ×4 at 0.3949 0.1776 0.9853; neighbours 2 S at 2.24 Å, 1 As at 2.55 Å
As ×4 at 0.1014 0.3670 0.9964; neighbours 2 S at 2.24 Å, 1 As at 2.57 Å
As ×4 at 0.8644 0.8549 0.6901; neighbours 2 S at 2.25 Å, 1 As at 2.57 Å
S ×4 at 0.0507 0.1726 0.7707; neighbours 2 As at 2.25 Å, 1 Hg at 3.05 Å
S ×4 at 0.0054 0.3104 0.5081; neighbours 2 As at 2.25 Å, 1 Hg at 3.09 Å
S ×4 at 0.3323 0.3134 0.0890; neighbours 2 As at 2.24 Å, 1 Hg at 3.06 Å
S ×4 at 0.3782 0.2984 0.8496; neighbours 2 As at 2.24 Å, 1 Hg at 3.07 Å
Br ×4 at 0.3615 0.5230 0.6654; neighbours 1 Hg at 2.44 Å
Br ×4 at 0.7292 0.3800 0.0658; neighbours 2 Hg at 2.48–3.35 Å
Br ×4 at 0.7623 0.4188 0.7768; neighbours 1 Hg at 2.44 Å
Volume 676.8 Å³ per formula unit, formation energy -7.82 eV per formula unit

---

Mixtures of solids and their lowest-energy products at 0 K

AsBr3 + RhBr3: no products of lower energy found
TiTe2 + 2 Sr -> Ti + 2 SrTe   -5.68 ± 0.19 eV
Tm2Se3 + Hg: no products of lower energy found
Na2Te + NiTe: no products of lower energy found
5 SbBr3 + 14 Hg -> 4 Hg2Br2 + Hg6Sb5Br7   -1.88 ± 0.7 eV
PtCl2 + Mg -> Pt + MgCl2   -5.30 ± 0.08 eV
EuCl2 + Ga: no products of lower energy found
PbI2 + HfI4: no products of lower energy found